# Crystal structure (calculated, ±0.05 eV per atom)

MgRu2Sn
Space group Fm-3m (No. 225), 16 atoms in the conventional cell
Cell: a = 6.267 Å
Mg ×4 at 0.0000 0.5000 0.0000; neighbours 8 Ru at 2.71 Å, 6 Sn at 3.13 Å
Sn ×4 at 0.5000 0.5000 0.0000; neighbours 8 Ru at 2.71 Å, 6 Mg at 3.13 Å
Ru ×8 at 0.2500 0.7500 0.7500; neighbours 4 Sn at 2.71 Å, 4 Mg at 2.71 Å, 6 Ru at 3.13 Å
Volume 61.5 Å³ per formula unit, formation energy −0.54 eV per formula unit

* * *

# Crystal structure (±1.2 kcal/mol per atom)

MgTaRu2
Space group Fm-3m (No. 225), 16 atoms in the conventional cell
Cell: a = 6.205 Å
Mg ×4 at 0.5000 0.5000 0.5000
Ta ×4 at 0.5000 0.0000 0.5000
Ru ×8 at 0.7500 0.7500 0.2500
Volume 59.7 Å³ per formula unit, formation energy -31 kcal/mol